# Crystal structures (computed, ±0.05 eV/atom)

### Tb3Ni13B2
Space group P6/mmm (No. 191), 18 atoms in the conventional cell
Cell: a = 4.933 Å, c = 10.872 Å
Tb ×1 at 0.0000 0.0000 0.0000
Tb ×2 at 0.0000 0.0000 0.3288
Ni ×3 at 0.0000 0.5000 0.5000
Ni ×4 at 0.6667 0.3333 0.3187
Ni ×6 at 0.0000 0.5000 0.1336
B ×2 at 0.6667 0.3333 0.0000
Volume 229.1 Å³ per formula unit, formation energy -0.411 eV/atom
Same arrangement of atoms: Sm3Ni13B2, Nd3Co13B2, Pr3Co13B2, Ho3Ni13B2

---

### NiBTe
Space group F-43m (No. 216), 12 atoms in the conventional cell
Cell: a = 5.692 Å
Ni ×4 at 0.2500 0.7500 0.2500
B ×4 at 0.0000 0.5000 0.5000
Te ×4 at 0.5000 0.0000 0.0000
Volume 46.1 Å³ per formula unit, formation energy 0.717 eV/atom

---

### Tm4NiB13
Space group P4/mnc (No. 128), 36 atoms in the conventional cell
Cell: a = 7.225 Å, c = 6.775 Å
Tm ×8 at 0.6849 0.1792 0.5000
Ni ×2 at 0.5000 0.5000 0.5000
B ×2 at 0.5000 0.5000 0.0000
B ×8 at 0.9092 0.4092 0.2500
B ×16 at 0.5398 0.6713 0.2440
Volume 176.8 Å³ per formula unit, formation energy -0.552 eV/atom
Same arrangement of atoms: Lu4CoB13, Yb4NiB13, Er4NiB13, Lu4NiB13